## Solid-state reactions, energies at 0 K (computed, machine-learned potential)

4 KCl + ZrO2 -> 2 K2O + ZrCl4   1159 ± 18 kJ/mol
2 NaBr + BaI2 -> 2 NaI + BaBr2   −7 ± 5 kJ/mol
6 ZnF2 + Zr3N4 -> 2 Zn3N2 + 3 ZrF4   −31 ± 80 kJ/mol

---

2 LiI + BeTe → Li2Te + BeI2   23 ± 4 kcal/mol
3 CaS + 2 GaF3 → 3 CaF2 + Ga2S3   -101 ± 7 kcal/mol
3 Li2Se + 2 NdI3 → 6 LiI + Nd2Se3   -59 ± 12 kcal/mol
2 Ga2S3 + 3 HfI4 → 4 GaI3 + 3 HfS2   -28 ± 13 kcal/mol
Cs2O + SrTe → Cs2Te + SrO   -52 ± 3 kcal/mol
2 GaI3 + Nd2Te3 → Ga2Te3 + 2 NdI3   -25 ± 9 kcal/mol
2 ZnSe + HfO2 → 2 ZnO + HfSe2   79 ± 5 kcal/mol
Ca3N2 + 2 AlBr3 → 3 CaBr2 + 2 AlN   -297 ± 10 kcal/mol